# Crystal structures of KAlSi3O8 (computed, ±8 kJ/mol)

a) P-1, 178.9 Å³ per formula unit, energy above the lowest 0.0 kJ/mol; a = 7.214 Å, b = 7.598 Å, c = 7.905 Å, α = 113.2 °, β = 104.2 °, γ = 103.7 °
   K: 10 O at 2.72–3.44 Å
   Al: 4 O at 1.73 Å
   Si: 4 O at 1.58–1.64 Å
   O: 1 to 2 Si at 1.58–1.64 Å, 0 to 1 Al at 1.73 Å, 1 to 2 K at 2.72–3.44 Å
b) Cm, 117.4 Å³ per formula unit, energy above the lowest 173.0 kJ/mol; a = 13.016 Å, b = 2.712 Å, c = 9.301 Å, β = 134.3 °
   K: 12 O at 2.70–3.24 Å
   Al: 6 O at 1.83–1.98 Å
   Si: 6 O at 1.68–1.86 Å
   O: 1 to 3 Si at 1.68–1.86 Å, 0 to 2 Al at 1.83–1.98 Å, 1 to 2 K at 2.70–3.24 Å
c) C2, 180.2 Å³ per formula unit, energy above the lowest 9.9 kJ/mol; a = 8.572 Å, b = 13.133 Å, c = 7.128 Å, β = 116.1 °
   K: 10 O at 2.70–3.37 Å
   Al: 4 O at 1.72–1.74 Å
   Si: 4 O at 1.59–1.64 Å
   O: 1 to 2 Si at 1.59–1.64 Å, 1 to 2 K at 2.70–3.37 Å, 0 to 1 Al at 1.72–1.74 Å
d) P-1, 179.5 Å³ per formula unit, energy above the lowest 3.6 kJ/mol; a = 7.121 Å, b = 7.803 Å, c = 7.854 Å, α = 113.9 °, β = 103.8 °, γ = 103.8 °
   K: 10 O at 2.67–3.34 Å
   Al: 4 O at 1.74 Å
   Si: 4 O at 1.58–1.64 Å
   O: 1 to 2 Si at 1.58–1.64 Å, 1 to 2 K at 2.67–3.34 Å, 0 to 1 Al at 1.74 Å

* * *

# Crystal structures of LiAl (±7 meV/atom)

1) Fd-3m, 31.7 Å³ per formula unit, relative energy 0 meV/atom
   Li: 4 Al at 2.74 Å, 4 Li at 2.74 Å
   Al: 4 Al at 2.74 Å, 4 Li at 2.74 Å

2) P6_3/mmc, 37.0 Å³ per formula unit, relative energy 90 meV/atom
   Li: 7 Al at 2.88–2.94 Å, 4 Li at 2.89–2.94 Å
   Al: 3 Al at 2.56 Å, 6 Li at 2.94 Å
   Al: 3 Al at 2.56 Å, 8 Li at 2.88–2.94 Å

3) I4/mmm, 38.9 Å³ per formula unit, relative energy 150 meV/atom
   Li: 4 Al at 2.83 Å, 2 Li at 2.83 Å
   Li: 4 Al at 2.78–2.87 Å, 2 Li at 3.19 Å
   Al: 4 Al at 2.61–2.96 Å, 4 Li at 2.83–2.87 Å
   Al: 5 Al at 2.54–2.61 Å, 4 Li at 2.78 Å

* * *

# Crystal structures of Li5AlO4

A) Pbca, 90.5 Å³ per formula unit, energy above the lowest 0 meV/atom; a = 8.887 Å, b = 9.041 Å, c = 9.009 Å
   Li: 4 O at 1.89–2.16 Å
   Al: 4 O at 1.76–1.78 Å
   O: 1 Al at 1.76–1.78 Å, 5 Li at 1.89–2.16 Å

B) Pmmn, 91.3 Å³ per formula unit, energy above the lowest 5 meV/atom; a = 6.258 Å, b = 6.367 Å, c = 4.582 Å
   Li: 4 O at 1.91–2.09 Å
   Al: 4 O at 1.76 Å
   O: 1 Al at 1.76 Å, 5 Li at 1.91–2.09 Å

* * *

# Relaxed crystal structures (±0.05 eV/atom)

### LiAlO2
Space group P4_12_12 (No. 92), 16 atoms in the conventional cell
Cell: a = 5.146 Å, c = 6.227 Å
Li ×4; neighbours 4 O at 1.93–2.04 Å
Al ×4; neighbours 4 O at 1.75 Å
O ×8; neighbours 2 Al at 1.75 Å, 2 Li at 1.93–2.04 Å
Volume 41.2 Å³ per formula unit, formation energy −3.100 eV/atom

---

### CsCuZrSe3
Space group Cmcm (No. 63), 24 atoms in the conventional cell
Cell: a = 3.884 Å, b = 15.773 Å, c = 10.162 Å
Cs ×4; neighbours 8 Se at 3.52–3.66 Å
Zr ×4; neighbours 6 Se at 2.71 Å
Cu ×4; neighbours 4 Se at 2.41–2.44 Å
Se ×8; neighbours 1 Cu at 2.41 Å, 2 Zr at 2.71 Å, 3 Cs at 3.58–3.66 Å
Se ×4; neighbours 2 Cu at 2.44 Å, 2 Zr at 2.71 Å, 2 Cs at 3.52 Å
Volume 155.6 Å³ per formula unit, formation energy −1.350 eV/atom

---

### Li4Mn3Ti2O10
Space group P-1 (No. 2), 38 atoms in the conventional cell
Cell: a = 6.526 Å, b = 7.869 Å, c = 7.973 Å, α = 81.81 °, β = 66.53 °, γ = 89.02 °
Li ×2; neighbours 5 O at 2.01–2.32 Å
Li ×2; neighbours 6 O at 2.10–2.26 Å
Li ×2; neighbours 6 O at 1.99–2.40 Å
Li ×2; neighbours 6 O at 1.98–2.41 Å
Ti ×2; neighbours 6 O at 1.84–2.11 Å, 1 Ti at 2.83 Å
Ti ×2; neighbours 6 O at 1.81–2.14 Å, 1 Ti at 2.89 Å
Mn ×2; neighbours 6 O at 1.88–2.36 Å
Mn ×1; neighbours 6 O at 2.13–2.17 Å
Mn ×1; neighbours 6 O at 2.13–2.18 Å
Mn ×2; neighbours 6 O at 1.90–2.42 Å
O ×2; neighbours 3 Mn at 1.93–2.15 Å, 1 Ti at 2.11 Å
O ×2; neighbours 1 Ti at 1.84 Å, 4 Li at 2.01–2.18 Å, 1 Mn at 2.20 Å
O ×2; neighbours 2 Mn at 1.90–2.17 Å, 3 Li at 2.04–2.40 Å, 1 Ti at 2.08 Å
O ×2; neighbours 2 Ti at 1.88–1.92 Å, 3 Li at 2.03–2.41 Å
O ×2; neighbours 2 Mn at 1.88–2.17 Å, 1 Ti at 2.06 Å, 2 Li at 2.07–2.10 Å
O ×2; neighbours 3 Mn at 1.92–2.42 Å, 1 Ti at 1.93 Å, 1 Li at 2.16 Å
O ×2; neighbours 2 Ti at 1.88–2.04 Å, 4 Li at 2.03–2.26 Å
O ×2; neighbours 3 Mn at 1.93–2.36 Å, 1 Ti at 2.01 Å, 2 Li at 2.22–2.32 Å
O ×2; neighbours 3 Mn at 1.92–2.18 Å, 1 Ti at 2.14 Å, 1 Li at 2.19 Å
O ×2; neighbours 1 Ti at 1.81 Å, 3 Li at 1.98–2.07 Å, 1 Mn at 2.15 Å
Volume 185.7 Å³ per formula unit, formation energy −2.548 eV/atom

---

### NaCaEuSeO6
Space group P1 (No. 1), 10 atoms in the conventional cell
Cell: a = 5.436 Å, b = 5.459 Å, c = 5.552 Å, α = 61.31 °, β = 61.25 °, γ = 60.51 °
Na ×1; neighbours 9 O at 2.36–3.02 Å
Ca ×1; neighbours 6 O at 2.23–2.30 Å
Eu ×1; neighbours 11 O at 2.31–3.29 Å
Se ×1; neighbours 6 O at 1.78–1.81 Å
O ×1; neighbours 1 Se at 1.78 Å, 1 Ca at 2.24 Å, 1 Eu at 2.36 Å, 2 Na at 2.51–2.98 Å
O ×1; neighbours 1 Se at 1.79 Å, 1 Ca at 2.23 Å, 2 Eu at 2.40–3.07 Å, 1 Na at 2.41 Å
O ×1; neighbours 1 Se at 1.78 Å, 1 Ca at 2.23 Å, 2 Eu at 2.37–3.12 Å, 1 Na at 2.42 Å
O ×1; neighbours 1 Se at 1.78 Å, 1 Ca at 2.23 Å, 2 Eu at 2.36–3.29 Å, 2 Na at 2.48–3.02 Å
O ×1; neighbours 1 Se at 1.81 Å, 1 Ca at 2.30 Å, 2 Eu at 2.31–3.28 Å, 2 Na at 2.81–2.86 Å
O ×1; neighbours 1 Se at 1.78 Å, 1 Ca at 2.27 Å, 1 Na at 2.36 Å, 2 Eu at 2.78–2.87 Å
Volume 119.2 Å³ per formula unit, formation energy −2.188 eV/atom

---

### Cu2Cl2O
Space group Fddd (No. 70), 40 atoms in the conventional cell
Cell: a = 7.474 Å, b = 9.531 Å, c = 9.670 Å
Cu ×16; neighbours 2 O at 1.94 Å, 2 Cl at 2.27 Å
Cl ×16; neighbours 2 Cu at 2.27 Å
O ×8; neighbours 4 Cu at 1.94 Å
Volume 86.1 Å³ per formula unit, formation energy −0.784 eV/atom

---

### Nd5Ge3C
Space group P6_3/mcm (No. 193), 18 atoms in the conventional cell
Cell: a = 8.731 Å, c = 6.630 Å
Nd ×4; neighbours 6 Ge at 3.11 Å, 8 Nd at 3.31–3.86 Å
Nd ×6; neighbours 2 C at 2.56 Å, 5 Ge at 3.11–3.70 Å, 10 Nd at 3.38–3.86 Å
Ge ×6; neighbours 9 Nd at 3.11–3.70 Å
C ×2; neighbours 6 Nd at 2.56 Å
Volume 218.9 Å³ per formula unit, formation energy −0.760 eV/atom
Same arrangement of atoms: La5CuGe3, Lu5BSi3, Er5BSi3, Ce5NiPb3

---

### LiVF5
Space group P-1 (No. 2), 28 atoms in the conventional cell
Cell: a = 5.421 Å, b = 6.740 Å, c = 9.870 Å, α = 89.86 °, β = 89.92 °, γ = 79.86 °
Li ×2; neighbours 4 F at 1.82–1.95 Å
Li ×2; neighbours 4 F at 1.82–1.95 Å
V ×2; neighbours 6 F at 1.70–2.03 Å
V ×2; neighbours 6 F at 1.70–2.03 Å
F ×2; neighbours 1 V at 1.70 Å
F ×2; neighbours 1 Li at 1.82 Å, 1 V at 1.82 Å
F ×2; neighbours 1 V at 1.77 Å, 1 Li at 1.87 Å
F ×2; neighbours 1 Li at 1.95 Å, 2 V at 1.97–2.03 Å
F ×2; neighbours 1 V at 1.82 Å, 1 Li at 1.83 Å
F ×2; neighbours 1 V at 1.82 Å, 1 Li at 1.83 Å
F ×2; neighbours 1 Li at 1.95 Å, 2 V at 1.97–2.03 Å
F ×2; neighbours 1 V at 1.70 Å
F ×2; neighbours 1 Li at 1.82 Å, 1 V at 1.83 Å
F ×2; neighbours 1 V at 1.77 Å, 1 Li at 1.87 Å
Volume 88.7 Å³ per formula unit, formation energy −2.979 eV/atom

---

### Zr3NbC4
Space group R-3m (No. 166), 24 atoms in the conventional cell
Cell: a = 3.269 Å, c = 32.069 Å
Zr ×6; neighbours 6 C at 2.32–2.34 Å, 3 Nb at 3.24 Å, 9 Zr at 3.27–3.30 Å
Zr ×3; neighbours 6 C at 2.33 Å, 12 Zr at 3.27–3.30 Å
Nb ×3; neighbours 6 C at 2.26 Å, 6 Zr at 3.24 Å, 6 Nb at 3.27 Å
C ×6; neighbours 3 Nb at 2.26 Å, 3 Zr at 2.34 Å
C ×6; neighbours 6 Zr at 2.32 Å
Volume 98.9 Å³ per formula unit, formation energy −0.954 eV/atom
Same arrangement of atoms: NbMo3C4, Ti3WC4

* * *

# Isostructural LiM2Al, M = La, Pm, Gd, Ho, Tm, Yb and Lu, Fm-3m (No. 225) (±0.05 eV per atom)

compound,a (Å),volume per formula unit (Å³),M–Al distance (Å),formation energy (eV per formula unit)
LiLa2Al,7.645,111.7,3.31,-0.83
LiPm2Al,7.386,100.8,3.20,-0.87
LiGd2Al,7.319,98.0,3.17,-0.90
LiHo2Al,7.193,93.0,3.11,-0.98
LiTm2Al,7.149,91.3,3.10,-0.92
LiYb2Al,7.489,105.0,3.24,-0.50
LiLu2Al,7.088,89.0,3.07,-0.93

* * *

# Isostructural Li2AlGO4, G = V, Fe, Co and Ni, C222_1 (No. 20) (±0.7 kcal/mol per atom)

| compound | a (Å) | b (Å) | c (Å) | energy of formation (kcal/mol) |
| --- | --- | --- | --- | --- |
| Li2AlVO4 | 7.374 | 7.558 | 6.317 | -495 |
| Li2AlFeO4 | 7.402 | 7.479 | 6.301 | -459 |
| Li2AlCoO4 | 7.394 | 7.474 | 6.243 | -424 |
| Li2AlNiO4 | 7.334 | 7.390 | 6.293 | -403 |

* * *

# Crystal structures of MgAl6O10 (±7 meV/atom)

a) Cm, 156.6 Å³ per formula unit, energy above the lowest 0 meV/atom; a = 9.737 Å, b = 5.647 Å, c = 23.038 Å, β = 98.4 °
   Mg: 4 O at 1.89–2.00 Å
   Al: 4 to 6 O at 1.71–2.07 Å
   O: 3 to 4 Al at 1.71–2.07 Å, 0 to 1 Mg at 1.89–2.00 Å

b) Cm, 157.4 Å³ per formula unit, energy above the lowest 27 meV/atom; a = 9.712 Å, b = 5.645 Å, c = 23.196 Å, β = 98.1 °
   Mg: 4 O at 1.87–1.96 Å
   Al: 4 to 6 O at 1.72–2.09 Å
   O: 2 to 4 Al at 1.72–2.09 Å, 0 to 1 Mg at 1.87–1.96 Å

c) Cm, 157.0 Å³ per formula unit, energy above the lowest 22 meV/atom; a = 9.676 Å, b = 5.651 Å, c = 23.212 Å, β = 98.3 °
   Mg: 4 O at 1.86–2.00 Å
   Al: 4 to 6 O at 1.72–2.08 Å
   O: 2 to 4 Al at 1.72–2.08 Å, 0 to 1 Mg at 1.86–2.00 Å

* * *

# Relaxed crystal structures (±0.05 eV per atom)

Mg2AlMo3S8
Space group R3m (No. 160), 42 atoms in the conventional cell
Cell: a = 6.977 Å, c = 18.381 Å
Mg ×3 at 0.0000 0.0000 0.1401
Mg ×3 at 0.6667 0.3333 0.2240
Al ×3 at 0.3333 0.6667 0.1487
Mo ×9 at 0.5290 0.4710 0.0009
S ×3 at 0.0000 0.0000 0.2719
S ×9 at 0.4777 0.5223 0.2435
S ×9 at 0.1746 0.3492 0.0749
S ×3 at 0.6667 0.3333 0.0909
Volume 258.4 Å³ per formula unit, formation energy -14.97 eV per formula unit

MgAl2P3NO12
Space group P1 (No. 1), 38 atoms in the conventional cell
Cell: a = 8.766 Å, b = 9.118 Å, c = 9.118 Å, α = 87.39 °, β = 89.33 °, γ = 89.33 °
Mg ×1 at 0.2531 0.5192 0.7635
Mg ×1 at 0.7531 0.7636 0.5192
Al ×1 at 0.5014 0.0026 0.0158
Al ×1 at 0.7522 0.2330 0.4914
Al ×1 at 0.0014 0.0158 0.0026
Al ×1 at 0.2522 0.4914 0.2330
P ×1 at 0.7458 0.0038 0.7637
P ×1 at 0.2457 0.7638 0.0038
P ×1 at 0.5008 0.4889 0.4697
P ×1 at 0.2553 0.2525 0.0035
P ×1 at 0.0008 0.4697 0.4889
P ×1 at 0.7553 0.0035 0.2525
N ×1 at 0.7352 0.4110 0.0864
N ×1 at 0.2326 0.0836 0.4091
O ×1 at 0.1175 0.1644 0.9597
O ×1 at 0.1151 0.5129 0.3719
O ×1 at 0.7061 0.1346 0.3433
O ×1 at 0.3914 0.8521 0.9814
O ×1 at 0.4214 0.4531 0.3308
O ×1 at 0.8077 0.8768 0.3510
O ×1 at 0.1142 0.8636 0.0486
O ×1 at 0.0732 0.4548 0.6442
O ×1 at 0.7095 0.8660 0.6872
O ×1 at 0.3835 0.1493 0.0564
O ×1 at 0.3951 0.5280 0.5949
O ×1 at 0.7728 0.1327 0.6525
O ×1 at 0.6175 0.9596 0.1644
O ×1 at 0.6152 0.3719 0.5128
O ×1 at 0.2061 0.3433 0.1347
O ×1 at 0.8915 0.9815 0.8520
O ×1 at 0.9215 0.3308 0.4530
O ×1 at 0.3077 0.3511 0.8768
O ×1 at 0.6142 0.0486 0.8637
O ×1 at 0.5732 0.6443 0.4547
O ×1 at 0.2095 0.6872 0.8660
O ×1 at 0.8834 0.0564 0.1492
O ×1 at 0.8950 0.5949 0.5279
O ×1 at 0.2728 0.6525 0.1327
Volume 364.0 Å³ per formula unit, formation energy -44.53 eV per formula unit

NaMg16Al12
Space group I-43m (No. 217), 58 atoms in the conventional cell
Cell: a = 10.503 Å
Na ×2 at 0.5000 0.5000 0.5000
Mg ×8 at 0.6733 0.3267 0.3267
Mg ×24 at 0.6428 0.3572 0.0409
Al ×24 at 0.4087 0.5913 0.7784
Volume 579.3 Å³ per formula unit, formation energy -0.78 eV per formula unit

Na7MgAl3P6O24
Space group P1 (No. 1), 123 atoms in the conventional cell
Cell: a = 8.589 Å, b = 8.589 Å, c = 21.021 Å, α = 89.59 °, β = 89.59 °, γ = 60.03 °
Na: neighbours 6 to 9 O at 2.30–3.05 Å
Mg: neighbours 6 O at 1.95–2.13 Å
Al: neighbours 6 O at 1.80–2.02 Å
P: neighbours 4 O at 1.50–1.56 Å
O: neighbours 1 P at 1.50–1.56 Å, 0 to 1 Mg at 1.95–2.13 Å, 1 to 3 Na at 2.30–3.05 Å, 0 to 1 Al at 1.80–2.02 Å
Volume 447.8 Å³ per formula unit, formation energy -115.05 eV per formula unit

Na5Mg2Al2P3S3O24
Space group P1 (No. 1), 117 atoms in the conventional cell
Cell: a = 8.542 Å, b = 8.552 Å, c = 21.278 Å, α = 88.69 °, β = 89.25 °, γ = 60.12 °
Na: neighbours 6 to 9 O at 2.24–3.03 Å
Mg: neighbours 6 O at 1.91–2.29 Å
Al: neighbours 6 O at 1.80–2.18 Å
P: neighbours 4 O at 1.49–1.57 Å
S: neighbours 4 O at 1.42–1.49 Å
O: neighbours 0 to 1 P at 1.49–1.57 Å, 0 to 1 Mg at 1.91–2.29 Å, 0 to 1 S at 1.42–1.49 Å, 0 to 3 Na at 2.24–3.03 Å, 0 to 1 Al at 1.80–2.18 Å
Volume 449.1 Å³ per formula unit, formation energy -96.87 eV per formula unit

Na3MgAlP2SO12
Space group Cc (No. 9), 80 atoms in the conventional cell
Cell: a = 14.778 Å, b = 8.669 Å, c = 8.743 Å, β = 125.78 °
Na ×4 at 0.6714 0.9334 0.1058
Na ×4 at 0.8193 0.4257 0.3845
Na ×4 at 0.7349 0.7348 0.4781
Mg ×4 at 0.1057 0.2454 0.6501
Al ×4 at 0.8993 0.7413 0.3583
P ×4 at 0.9981 0.5455 0.7434
P ×4 at 0.6510 0.6064 0.0384
S ×4 at 0.3557 0.5875 0.4721
O ×4 at 0.0730 0.4486 0.7164
O ×4 at 0.9620 0.1452 0.5291
O ×4 at 0.1715 0.1393 0.8923
O ×4 at 0.9226 0.5618 0.2672
O ×4 at 0.0403 0.8197 0.4829
O ×4 at 0.8373 0.8794 0.1179
O ×4 at 0.0712 0.3528 0.4143
O ×4 at 0.6610 0.5651 0.5783
O ×4 at 0.2701 0.3384 0.7903
O ×4 at 0.9162 0.6406 0.5641
O ×4 at 0.3455 0.4189 0.4400
O ×4 at 0.7440 0.6894 0.2265
Volume 227.2 Å³ per formula unit, formation energy -51.68 eV per formula unit

* * *

# Isostructural Mg14TAl, T = V, Cr, Mn, Fe, Co and Cu, Amm2 (No. 38) (±1.2 kcal/mol per atom)

compound: Mg14VAl, Mg14CrAl, Mg14MnAl, Mg14FeAl, Mg14CoAl, Mg14CuAl
a (Å): 10.150, 10.157, 10.181, 10.079, 10.005, 10.054
b (Å): 6.209, 6.243, 6.247, 6.221, 6.226, 6.284
c (Å): 10.877, 10.863, 10.866, 10.794, 10.754, 10.769
T–Mg distance (Å): 3.01, 3.02, 3.03, 2.95, 2.89, 2.95
formation energy (kcal/mol): 26, 23, 11, 26, 21, 9

* * *

# Isostructural Mg3M2Al18, M = Cr, Mo and W, Fd-3m (No. 227) (±0.05 eV per atom)

compound    a (Å)   volume per formula unit (Å³)  energy of formation (eV per formula unit)
Mg3Cr2Al18  14.433  375.9                         -2.45
Mg3Mo2Al18  14.592  388.4                         -3.78
Mg3W2Al18   14.604  389.3                         -2.62